# Crystal structures (computed, ±5 kJ/mol per atom)

ZnBi50O76
Space group P1 (No. 1), 127 atoms in the conventional cell
Cell: a = 8.730 Å, b = 8.849 Å, c = 28.924 Å, α = 89.91 °, β = 89.99 °, γ = 70.79 °
Zn: neighbours 4 O at 1.91–2.25 Å
Bi: neighbours 3 to 5 O at 2.04–2.88 Å
O: neighbours 2 to 4 Bi at 2.04–2.88 Å, 0 to 1 Zn at 1.91–2.25 Å
Volume 2110.1 Å³ per formula unit, formation energy -14447 kJ/mol

---

Ca21Mn4Sb18
Space group C2/c (No. 15), 172 atoms in the conventional cell
Cell: a = 17.058 Å, b = 17.062 Å, c = 16.780 Å, β = 92.98 °
Ca ×8 at 0.8319 0.7427 0.7602; neighbours 7 Sb at 3.01–3.65 Å, 1 Mn at 3.29 Å, 9 Ca at 3.82–4.20 Å
Ca ×8 at 0.9018 0.5859 0.9355; neighbours 6 Sb at 3.13–3.36 Å, 8 Ca at 3.61–4.20 Å
Ca ×8 at 0.0052 0.2596 0.5754; neighbours 7 Sb at 3.14–3.68 Å, 2 Mn at 3.37–3.40 Å, 8 Ca at 3.89–4.23 Å
Ca ×8 at 0.8179 0.4114 0.8448; neighbours 6 Sb at 3.05–3.33 Å, 7 Ca at 3.61–4.35 Å, 1 Mn at 3.67 Å
Ca ×8 at 0.8073 0.3842 0.6221; neighbours 7 Sb at 3.05–3.82 Å, 8 Ca at 3.63–4.40 Å, 1 Mn at 3.85 Å
Ca ×8 at 0.6703 0.5895 0.6580; neighbours 6 Sb at 3.02–3.43 Å, 2 Mn at 3.58–3.70 Å, 7 Ca at 3.67–4.27 Å
Ca ×8 at 0.6876 0.3733 0.3811; neighbours 6 Sb at 3.06–3.38 Å, 7 Ca at 3.73–4.40 Å, 1 Mn at 3.84 Å
Ca ×8 at 0.8617 0.6174 0.5683; neighbours 6 Sb at 3.04–3.79 Å, 9 Ca at 3.70–4.23 Å
Ca ×8 at 0.1328 0.1347 0.4359; neighbours 6 Sb at 3.08–3.88 Å, 6 Ca at 3.66–4.23 Å, 1 Mn at 3.79 Å
Ca ×8 at 0.0872 0.9087 0.5698; neighbours 6 Sb at 3.16–3.51 Å, 2 Mn at 3.66–3.77 Å, 6 Ca at 3.67–4.20 Å
Ca ×4 at 0.0000 0.5732 0.7500; neighbours 6 Sb at 3.03–3.51 Å, 6 Ca at 3.62–4.08 Å, 1 Mn at 3.64 Å
Mn ×4 at 0.0000 0.3598 0.7500; neighbours 4 Sb at 2.80 Å, 1 Mn at 3.37 Å, 7 Ca at 3.40–3.85 Å
Mn ×4 at 0.0000 0.1622 0.7500; neighbours 4 Sb at 2.72–2.88 Å, 2 Mn at 2.78–3.37 Å, 6 Ca at 3.37–3.84 Å
Mn ×4 at 0.0000 0.9990 0.7500; neighbours 4 Sb at 2.77–2.80 Å, 2 Mn at 2.78 Å, 4 Ca at 3.70–3.77 Å
Mn ×4 at 0.0000 0.8354 0.7500; neighbours 4 Sb at 2.73–2.85 Å, 1 Mn at 2.79 Å, 6 Ca at 3.29–3.79 Å
Sb ×8 at 0.9939 0.4411 0.6050; neighbours 1 Mn at 2.80 Å, 7 Ca at 3.14–3.79 Å
Sb ×8 at 0.1282 0.2575 0.7591; neighbours 2 Mn at 2.72–2.80 Å, 7 Ca at 3.10–3.68 Å
Sb ×8 at 0.9950 0.0760 0.6025; neighbours 2 Mn at 2.80–2.88 Å, 6 Ca at 3.09–3.88 Å
Sb ×8 at 0.6428 0.4219 0.7518; neighbours 2 Mn at 2.77–2.85 Å, 6 Ca at 3.10–3.70 Å
Sb ×8 at 0.9901 0.7361 0.6222; neighbours 1 Mn at 2.73 Å, 8 Ca at 3.08–3.65 Å
Sb ×8 at 0.8246 0.7489 0.9643; neighbours 1 Sb at 2.87 Å, 8 Ca at 3.13–3.52 Å
Sb ×8 at 0.2119 0.2506 0.5748; neighbours 1 Sb at 2.89 Å, 8 Ca at 3.11–3.64 Å
Sb ×8 at 0.7405 0.5016 0.4998; neighbours 8 Ca at 3.04–3.36 Å
Sb ×8 at 0.1772 0.5664 0.7455; neighbours 8 Ca at 3.01–3.82 Å
Volume 1219.3 Å³ per formula unit, formation energy -4335 kJ/mol

---

KMgFeS2O8
Space group P1 (No. 1), 13 atoms in the conventional cell
Cell: a = 4.815 Å, b = 4.818 Å, c = 10.699 Å, α = 77.07 °, β = 77.15 °, γ = 65.94 °
K ×1 at 0.9036 0.9536 0.3782; neighbours 5 O at 2.61–3.35 Å
Mg ×1 at 0.1190 0.1076 0.7116; neighbours 3 O at 2.00–2.04 Å
Fe ×1 at 0.0008 0.0029 0.0258; neighbours 6 O at 1.98–2.36 Å
S ×1 at 0.4147 0.4047 0.8493; neighbours 4 O at 1.44–1.49 Å
S ×1 at 0.5992 0.5985 0.1714; neighbours 4 O at 1.46–1.48 Å
O ×1 at 0.2646 0.7561 0.1690; neighbours 1 S at 1.48 Å, 1 Fe at 2.05 Å, 1 K at 2.61 Å
O ×1 at 0.2934 0.7427 0.8489; neighbours 1 S at 1.49 Å, 1 Mg at 2.04 Å, 1 Fe at 2.36 Å
O ×1 at 0.7536 0.2819 0.8482; neighbours 1 S at 1.49 Å, 1 Mg at 2.03 Å, 1 Fe at 2.32 Å
O ×1 at 0.6907 0.2719 0.1597; neighbours 1 S at 1.48 Å, 1 Fe at 2.06 Å, 1 K at 2.65 Å
O ×1 at 0.7610 0.7369 0.0581; neighbours 1 S at 1.47 Å, 1 Fe at 1.98 Å
O ×1 at 0.2738 0.2611 0.9639; neighbours 1 S at 1.44 Å, 1 Fe at 2.07 Å
O ×1 at 0.6659 0.6165 0.2952; neighbours 1 S at 1.46 Å, 3 K at 2.71–3.35 Å
O ×1 at 0.3570 0.3490 0.7292; neighbours 1 S at 1.47 Å, 1 Mg at 2.00 Å
Volume 218.5 Å³ per formula unit, formation energy -2145 kJ/mol

---

VH8C2NO3
Space group P-1 (No. 2), 120 atoms in the conventional cell
Cell: a = 7.333 Å, b = 10.788 Å, c = 14.271 Å, α = 90.15 °, β = 101.44 °, γ = 90.78 °
V ×2 at 0.6607 0.0846 0.8255; neighbours 4 O at 1.64–1.82 Å
V ×2 at 0.6941 0.3979 0.8339; neighbours 4 O at 1.64–1.83 Å
V ×2 at 0.8114 0.5841 0.6755; neighbours 4 O at 1.64–1.81 Å
V ×2 at 0.8580 0.8996 0.6952; neighbours 4 O at 1.63–1.81 Å
H ×2 at 0.1372 0.5444 0.8508; neighbours 1 N at 1.03 Å
H ×2 at 0.3473 0.5153 0.9150; neighbours 1 N at 1.03 Å
H ×2 at 0.1742 0.5545 0.9703; neighbours 1 N at 1.03 Å
H ×2 at 0.2683 0.9339 0.6269; neighbours 1 N at 1.03 Å
H ×2 at 0.2902 0.9585 0.5122; neighbours 1 N at 1.04 Å
H ×2 at 0.4792 0.9439 0.5974; neighbours 1 N at 1.03 Å
H ×2 at 0.0858 0.0093 0.8655; neighbours 1 N at 1.03 Å
H ×2 at 0.2841 0.0046 0.9492; neighbours 1 N at 1.03 Å
H ×2 at 0.2920 0.0368 0.8347; neighbours 1 N at 1.04 Å
H ×2 at 0.4094 0.4675 0.6644; neighbours 1 N at 1.03 Å
H ×2 at 0.2568 0.4328 0.5627; neighbours 1 N at 1.04 Å
H ×2 at 0.1793 0.4847 0.6599; neighbours 1 N at 1.04 Å
H ×2 at 0.1516 0.7533 0.8841; neighbours 1 C at 1.09 Å
H ×2 at 0.3533 0.7353 0.9739; neighbours 1 C at 1.09 Å
H ×2 at 0.4324 0.8200 0.8223; neighbours 1 C at 1.09 Å
H ×2 at 0.5316 0.6725 0.8479; neighbours 1 C at 1.09 Å
H ×2 at 0.3259 0.6888 0.7597; neighbours 1 C at 1.09 Å
H ×2 at 0.4157 0.7353 0.6242; neighbours 1 C at 1.09 Å
H ×2 at 0.1941 0.7467 0.5485; neighbours 1 C at 1.09 Å
H ×2 at 0.4135 0.6456 0.4611; neighbours 1 C at 1.09 Å
H ×2 at 0.5720 0.7721 0.4893; neighbours 1 C at 1.09 Å
H ×2 at 0.3547 0.7926 0.4099; neighbours 1 C at 1.09 Å
H ×2 at 0.3336 0.2265 0.9122; neighbours 1 C at 1.09 Å
H ×2 at 0.1014 0.2206 0.8461; neighbours 1 C at 1.09 Å
H ×2 at 0.2151 0.1630 0.0598; neighbours 1 C at 1.09 Å
H ×2 at 0.1099 0.3014 0.0100; neighbours 1 C at 1.09 Å
H ×2 at 0.9853 0.1596 0.9915; neighbours 1 C at 1.09 Å
H ×2 at 0.3910 0.2543 0.6665; neighbours 1 C at 1.09 Å
H ×2 at 0.2663 0.3123 0.7495; neighbours 1 C at 1.09 Å
H ×2 at 0.0839 0.1440 0.6501; neighbours 1 C at 1.09 Å
H ×2 at 0.0960 0.2273 0.5450; neighbours 1 C at 1.09 Å
H ×2 at 0.9676 0.2868 0.6280; neighbours 1 C at 1.09 Å
C ×2 at 0.2821 0.7038 0.9035; neighbours 2 H at 1.09 Å, 1 N at 1.49 Å, 1 C at 1.51 Å
C ×2 at 0.4008 0.7219 0.8291; neighbours 3 H at 1.09 Å, 1 C at 1.51 Å
C ×2 at 0.3390 0.7768 0.5590; neighbours 2 H at 1.09 Å, 1 N at 1.49 Å, 1 C at 1.51 Å
C ×2 at 0.4252 0.7452 0.4742; neighbours 3 H at 1.09 Å, 1 C at 1.51 Å
C ×2 at 0.1971 0.1831 0.9074; neighbours 2 H at 1.09 Å, 1 N at 1.49 Å, 1 C at 1.51 Å
C ×2 at 0.1231 0.2024 0.9980; neighbours 3 H at 1.09 Å, 1 C at 1.51 Å
C ×2 at 0.2657 0.3030 0.6735; neighbours 2 H at 1.09 Å, 1 N at 1.49 Å, 1 C at 1.51 Å
C ×2 at 0.0924 0.2366 0.6208; neighbours 3 H at 1.09 Å, 1 C at 1.51 Å
N ×2 at 0.2322 0.5706 0.9112; neighbours 3 H at 1.03 Å, 1 C at 1.49 Å
N ×2 at 0.3437 0.9131 0.5754; neighbours 3 H at 1.03 Å, 1 C at 1.49 Å
N ×2 at 0.2163 0.0486 0.8881; neighbours 3 H at 1.03 Å, 1 C at 1.49 Å
N ×2 at 0.2786 0.4311 0.6367; neighbours 3 H at 1.03 Å, 1 C at 1.49 Å
O ×2 at 0.4580 0.0493 0.7571; neighbours 1 V at 1.65 Å
O ×2 at 0.6381 0.0712 0.9372; neighbours 1 V at 1.64 Å
O ×2 at 0.7299 0.2400 0.8021; neighbours 2 V at 1.80 Å
O ×2 at 0.8418 0.9798 0.8049; neighbours 2 V at 1.81 Å
O ×2 at 0.5140 0.4071 0.8862; neighbours 1 V at 1.64 Å
O ×2 at 0.8775 0.4506 0.9091; neighbours 1 V at 1.64 Å
O ×2 at 0.6472 0.4909 0.7250; neighbours 2 V at 1.81–1.83 Å
O ×2 at 0.7773 0.5576 0.5603; neighbours 1 V at 1.64 Å
O ×2 at 0.0273 0.5455 0.7241; neighbours 1 V at 1.66 Å
O ×2 at 0.7709 0.7438 0.6983; neighbours 2 V at 1.79 Å
O ×2 at 0.7337 0.9712 0.6016; neighbours 1 V at 1.66 Å
O ×2 at 0.0779 0.9022 0.6890; neighbours 1 V at 1.63 Å
Volume 138.3 Å³ per formula unit, formation energy -1190 kJ/mol

---

C2AsNO2F6
Space group P2_1/c (No. 14), 48 atoms in the conventional cell
Cell: a = 8.505 Å, b = 5.206 Å, c = 14.626 Å, β = 100.02 °
As ×4 at 0.2029 0.2596 0.4002; neighbours 5 F at 1.69–1.71 Å, 1 O at 1.98 Å
C ×4 at 0.1391 0.8578 0.1413; neighbours 1 O at 1.23 Å, 1 F at 1.29 Å, 1 N at 1.33 Å
C ×4 at 0.3532 0.9156 0.6663; neighbours 1 O at 1.14 Å, 1 N at 1.24 Å
N ×4 at 0.2943 0.6974 0.6591; neighbours 2 C at 1.24–1.33 Å
O ×4 at 0.4246 0.1023 0.6763; neighbours 1 C at 1.14 Å
O ×4 at 0.9700 0.1998 0.3760; neighbours 1 C at 1.23 Å, 1 As at 1.98 Å
F ×4 at 0.7980 0.9297 0.5049; neighbours 1 As at 1.70 Å
F ×4 at 0.1746 0.4448 0.3020; neighbours 1 As at 1.71 Å
F ×4 at 0.7926 0.0072 0.6665; neighbours 1 As at 1.70 Å
F ×4 at 0.1096 0.0999 0.1437; neighbours 1 C at 1.29 Å
F ×4 at 0.5967 0.7021 0.5804; neighbours 1 As at 1.69 Å
F ×4 at 0.1700 0.5213 0.4644; neighbours 1 As at 1.71 Å
Volume 159.4 Å³ per formula unit, formation energy -1838 kJ/mol

---

Li2GaBi
Space group Fm-3m (No. 225), 16 atoms in the conventional cell
Cell: a = 6.802 Å
Li ×8 at 0.2500 0.7500 0.7500; neighbours 4 Ga at 2.95 Å, 4 Bi at 2.95 Å
Ga ×4 at 0.0000 0.5000 0.0000; neighbours 8 Li at 2.95 Å
Bi ×4 at 0.0000 0.0000 0.0000; neighbours 8 Li at 2.95 Å
Volume 78.7 Å³ per formula unit, formation energy -139 kJ/mol